Crystal structures of In2AsP (calculated, ±0.6 kcal/mol)

a) P-4m2, 105.5 Å³ per formula unit, energy above the lowest 0.0 kcal/mol
   In: 2 P at 2.55 Å, 2 As at 2.60 Å
   As: 4 In at 2.60 Å
   P: 4 In at 2.55 Å
b) R3m, 105.5 Å³ per formula unit, energy above the lowest 0.1 kcal/mol
   In: 3 P at 2.56 Å, 1 As at 2.62 Å
   In: 1 P at 2.54 Å, 3 As at 2.60 Å
   As: 4 In at 2.60–2.62 Å
   P: 4 In at 2.54–2.56 Å

---

Relaxed crystal structures (±1.2 kcal/mol per atom)

### K2In2As3
Space group P2_1/c (No. 14), 56 atoms in the conventional cell
Cell: a = 14.302 Å, b = 7.100 Å, c = 15.750 Å, β = 90.31 °
K ×4 at 0.3578 0.9578 0.5081
K ×4 at 0.8442 0.5651 0.4772
K ×4 at 0.5833 0.5469 0.3932
K ×4 at 0.0627 0.9168 0.5903
In ×4 at 0.9100 0.7468 0.2423
In ×4 at 0.6837 0.7451 0.1760
In ×4 at 0.4082 0.7144 0.2701
In ×4 at 0.8178 0.2287 0.1673
As ×4 at 0.2515 0.7949 0.6773
As ×4 at 0.9784 0.0418 0.1575
As ×4 at 0.7531 0.6464 0.8279
As ×4 at 0.8339 0.5699 0.1074
As ×4 at 0.5290 0.9596 0.6708
As ×4 at 0.6629 0.4411 0.5905
Volume 199.9 Å³ per formula unit, formation energy -83 kcal/mol

### BaSr2Y6O12
Space group P-6 (No. 174), 21 atoms in the conventional cell
Cell: a = 10.245 Å, c = 3.424 Å
Ba ×1 at 0.0000 0.0000 0.0000
Sr ×1 at 0.6667 0.3333 0.0000
Sr ×1 at 0.3333 0.6667 0.5000
Y ×3 at 0.9980 0.6532 0.5000
Y ×3 at 0.0014 0.3480 0.0000
O ×3 at 0.1289 0.6072 0.0000
O ×3 at 0.8768 0.3965 0.5000
O ×3 at 0.8849 0.6910 0.0000
O ×3 at 0.1005 0.2789 0.5000
Volume 311.2 Å³ per formula unit, formation energy -1797 kcal/mol

### CuTa2O6
Space group Pmm2 (No. 25), 144 atoms in the conventional cell
Cell: a = 7.490 Å, b = 7.491 Å, c = 30.027 Å
Cu: neighbours 4 O at 1.94–1.99 Å
O: neighbours 0 to 1 Cu at 1.94–1.99 Å, 2 Ta at 1.86–2.10 Å
Ta: neighbours 6 O at 1.86–2.10 Å
Volume 105.3 Å³ per formula unit, formation energy -534 kcal/mol

### ScInS3O12
Space group P3 (No. 143), 102 atoms in the conventional cell
Cell: a = 8.557 Å, c = 22.682 Å
Sc ×1 at 0.3333 0.6667 0.3488
Sc ×1 at 0.3333 0.6667 0.6417
Sc ×1 at 0.3333 0.6667 0.1407
Sc ×1 at 0.0000 0.0000 0.6907
Sc ×1 at 0.0000 0.0000 0.1891
Sc ×1 at 0.0000 0.0000 0.4793
In ×1 at 0.3333 0.6667 0.8496
In ×1 at 0.0000 0.0000 0.9770
In ×1 at 0.6667 0.3333 0.0242
In ×1 at 0.6667 0.3333 0.5251
In ×1 at 0.6667 0.3333 0.3164
In ×1 at 0.6667 0.3333 0.8171
S ×3 at 0.6186 0.6625 0.2479
S ×3 at 0.6195 0.9556 0.7493
S ×3 at 0.2928 0.0031 0.5847
S ×3 at 0.2934 0.2913 0.0830
S ×3 at 0.9571 0.3339 0.9173
S ×3 at 0.9542 0.6194 0.4178
O ×3 at 0.5548 0.7347 0.2948
O ×3 at 0.5635 0.8184 0.7958
O ×3 at 0.1262 0.6470 0.6947
O ×3 at 0.1250 0.4784 0.1931
O ×3 at 0.1869 0.9856 0.6373
O ×3 at 0.1841 0.2002 0.1348
O ×3 at 0.7831 0.9743 0.0285
O ×3 at 0.7932 0.8121 0.5313
O ×3 at 0.8839 0.3491 0.9742
O ×3 at 0.8885 0.5173 0.4730
O ×3 at 0.4429 0.2529 0.3736
O ×3 at 0.4400 0.1867 0.8728
O ×3 at 0.4035 0.5064 0.3967
O ×3 at 0.4189 0.9030 0.8999
O ×3 at 0.3433 0.8631 0.5857
O ×3 at 0.3482 0.4826 0.0853
O ×3 at 0.9688 0.7822 0.7401
O ×3 at 0.9733 0.1878 0.2396
O ×3 at 0.0360 0.2171 0.9228
O ×3 at 0.0185 0.8105 0.4283
O ×3 at 0.7306 0.1833 0.0837
O ×3 at 0.7284 0.5457 0.5850
O ×3 at 0.5849 0.4818 0.2634
O ×3 at 0.5811 0.0986 0.7659
Volume 239.7 Å³ per formula unit, formation energy -796 kcal/mol

### KLaC4O11
Space group P-1 (No. 2), 34 atoms in the conventional cell
Cell: a = 6.474 Å, b = 7.422 Å, c = 12.544 Å, α = 73.33 °, β = 85.07 °, γ = 86.67 °
K ×2 at 0.3239 0.4183 0.6884
La ×2 at 0.5119 0.8884 0.7704
C ×2 at 0.0062 0.9903 0.7505
C ×2 at 0.0163 0.7737 0.7711
C ×2 at 0.5231 0.8946 0.0309
C ×2 at 0.5085 0.1061 0.4966
O ×2 at 0.1758 0.0699 0.7337
O ×2 at 0.1923 0.6936 0.7848
O ×2 at 0.8303 0.0681 0.7508
O ×2 at 0.8484 0.6993 0.7700
O ×2 at 0.5356 0.7813 0.9732
O ×2 at 0.5449 0.8561 0.1331
O ×2 at 0.5286 0.1444 0.5858
O ×2 at 0.5013 0.2217 0.4018
O ×2 at 0.8276 0.4302 0.6707
O ×2 at 0.0348 0.8111 0.0062
O ×2 at 0.9767 0.3424 0.9273
Volume 287.4 Å³ per formula unit, formation energy -557 kcal/mol

### LuRuSi
Space group Pnma (No. 62), 12 atoms in the conventional cell
Cell: a = 6.804 Å, b = 4.197 Å, c = 7.105 Å
Lu ×4 at 0.5059 0.7500 0.6874
Si ×4 at 0.7003 0.7500 0.1085
Ru ×4 at 0.6564 0.2500 0.9366
Volume 50.7 Å³ per formula unit, formation energy -59 kcal/mol

### RbW6O18
Space group Pnnm (No. 58), 50 atoms in the conventional cell
Cell: a = 7.366 Å, b = 7.511 Å, c = 12.814 Å
Rb ×2 at 0.5000 0.5000 0.5000
W ×8 at 0.2682 0.7642 0.7351
W ×4 at 0.5295 0.2503 0.0000
O ×8 at 0.2184 0.5048 0.7557
O ×8 at 0.1869 0.2545 0.6082
O ×8 at 0.1819 0.7488 0.6036
O ×8 at 0.0044 0.7832 0.7880
O ×2 at 0.5000 0.5000 0.0000
O ×2 at 0.5000 0.0000 0.0000
Volume 354.5 Å³ per formula unit, formation energy -1295 kcal/mol

### CrRh2Sn
Space group I4/mmm (No. 139), 8 atoms in the conventional cell
Cell: a = 4.076 Å, c = 7.135 Å
Cr ×2 at 0.0000 0.0000 0.0000
Sn ×2 at 0.5000 0.5000 0.0000
Rh ×4 at 0.0000 0.5000 0.2500
Volume 59.3 Å³ per formula unit, formation energy -35 kcal/mol

---

Relaxed crystal structure (±3 kJ/mol per atom)

### CuIn3As2Se2
Space group P-4m2 (No. 115), 8 atoms in the conventional cell
Cell: a = 4.204 Å, c = 11.692 Å
In ×2 at 0.0000 0.0000 0.2623; neighbours 2 As at 2.60 Å, 2 Se at 2.61 Å
In ×1 at 0.5000 0.5000 0.0000; neighbours 4 As at 2.60 Å
Cu ×1 at 0.5000 0.5000 0.5000; neighbours 4 Se at 2.44 Å
As ×2 at 0.5000 0.0000 0.1315; neighbours 4 In at 2.60 Å
Se ×2 at 0.5000 0.0000 0.6058; neighbours 2 Cu at 2.44 Å, 2 In at 2.61 Å
Volume 206.7 Å³ per formula unit, formation energy -353 kJ/mol

---

Crystal structures of In2AsSe (±3 kJ/mol)

A) C2/m, 92.2 Å³ per formula unit, energy above the lowest 0.0 kJ/mol; a = 13.349 Å, b = 4.027 Å, c = 6.968 Å, β = 100.3 °
   In (0.000, 0.000, 0.000): 4 As at 2.82 Å, 2 Se at 2.89 Å
   In (0.000, 0.500, 0.500): 2 As at 2.78 Å, 4 Se at 2.89 Å
   In (0.754, 0.000, 0.234): 3 As at 2.80–2.84 Å, 3 Se at 2.86–2.90 Å
   As (0.881, 0.500, 0.130): 6 In at 2.78–2.84 Å
   Se (0.870, 0.000, 0.622): 6 In at 2.86–2.90 Å
B) P-4m2, 121.0 Å³ per formula unit, energy above the lowest 53.3 kJ/mol; a = 4.430 Å, c = 6.163 Å
   In (0.500, 0.000, 0.260): 2 As at 2.66 Å, 2 Se at 2.73 Å
   As (0.500, 0.500, 0.500): 4 In at 2.66 Å
   Se (0.000, 0.000, 0.000): 4 In at 2.73 Å